## Crystal structures (calculated, from a machine-learned potential, ±3 kJ/mol per atom)

### Cu3S2
Space group P-4m2 (No. 115), 5 atoms in the conventional cell
Cell: a = 3.416 Å, c = 6.104 Å
Cu ×1; neighbours 4 S at 2.36 Å
Cu ×2; neighbours 5 S at 2.44–2.47 Å
S ×2; neighbours 7 Cu at 2.36–2.47 Å
Volume 71.2 Å³ per formula unit, formation energy -97 kJ/mol

---

### NiP3O9
Space group P1 (No. 1), 13 atoms in the conventional cell
Cell: a = 5.958 Å, b = 5.963 Å, c = 6.257 Å, α = 106.38 °, β = 106.57 °, γ = 105.07 °
Ni ×1; neighbours 6 O at 1.86–2.04 Å
P ×1; neighbours 4 O at 1.49–1.59 Å
P ×1; neighbours 4 O at 1.48–1.62 Å
P ×1; neighbours 4 O at 1.49–1.58 Å
O ×1; neighbours 1 P at 1.49 Å, 1 Ni at 1.87 Å
O ×1; neighbours 2 P at 1.56–1.62 Å
O ×1; neighbours 1 P at 1.49 Å, 1 Ni at 1.86 Å
O ×1; neighbours 1 P at 1.48 Å, 1 Ni at 2.03 Å
O ×1; neighbours 1 P at 1.50 Å, 1 Ni at 1.87 Å
O ×1; neighbours 1 P at 1.49 Å, 1 Ni at 1.87 Å
O ×1; neighbours 2 P at 1.58 Å
O ×1; neighbours 1 P at 1.48 Å, 1 Ni at 2.04 Å
O ×1; neighbours 2 P at 1.58–1.60 Å
Volume 189.9 Å³ per formula unit, formation energy -2615 kJ/mol

---

### K2ReF8
Space group Pnma (No. 62), 44 atoms in the conventional cell
Cell: a = 8.529 Å, b = 5.785 Å, c = 12.322 Å
K ×4; neighbours 11 F at 2.71–2.99 Å
K ×4; neighbours 11 F at 2.64–3.04 Å
Re ×4; neighbours 8 F at 1.90–1.94 Å
F ×4; neighbours 1 Re at 1.94 Å, 3 K at 2.85–2.97 Å
F ×4; neighbours 1 Re at 1.92 Å, 3 K at 2.99–3.04 Å
F ×8; neighbours 1 Re at 1.90 Å, 2 K at 2.64–2.71 Å
F ×8; neighbours 1 Re at 1.94 Å, 3 K at 2.69–2.81 Å
F ×8; neighbours 1 Re at 1.94 Å, 3 K at 2.66–2.84 Å
Volume 152.0 Å³ per formula unit, formation energy -2717 kJ/mol

---

### Ca2Al4Si8O31
Space group P1 (No. 1), 45 atoms in the conventional cell
Cell: a = 7.370 Å, b = 9.866 Å, c = 9.880 Å, α = 83.92 °, β = 75.52 °, γ = 75.53 °
Ca ×1; neighbours 7 O at 2.29–3.01 Å
Ca ×1; neighbours 5 O at 2.26–2.57 Å
Al ×1; neighbours 4 O at 1.71–1.79 Å
Al ×1; neighbours 4 O at 1.71–1.78 Å
Al ×1; neighbours 4 O at 1.71–1.79 Å
Al ×1; neighbours 4 O at 1.71–1.79 Å
Si ×1; neighbours 4 O at 1.58–1.64 Å
Si ×1; neighbours 4 O at 1.58–1.63 Å
Si ×1; neighbours 4 O at 1.58–1.64 Å
Si ×1; neighbours 4 O at 1.58–1.64 Å
Si ×1; neighbours 4 O at 1.59–1.63 Å
Si ×1; neighbours 4 O at 1.59–1.63 Å
Si ×1; neighbours 4 O at 1.59–1.63 Å
Si ×1; neighbours 4 O at 1.59–1.63 Å
O ×1; neighbours 1 Si at 1.63 Å, 1 Al at 1.79 Å, 1 Ca at 2.31 Å
O ×1; neighbours 1 Si at 1.63 Å, 1 Al at 1.78 Å, 1 Ca at 2.30 Å
O ×1; neighbours 1 Si at 1.63 Å, 1 Al at 1.79 Å, 1 Ca at 2.30 Å
O ×1; neighbours 1 Si at 1.63 Å, 1 Al at 1.79 Å, 1 Ca at 2.29 Å
O ×1; neighbours 2 Si at 1.63 Å
O ×1; neighbours 2 Si at 1.63 Å
O ×1; neighbours 1 Si at 1.59 Å, 1 Al at 1.71 Å
O ×1; neighbours 1 Si at 1.59 Å, 1 Al at 1.71 Å
O ×1; neighbours 1 Si at 1.59 Å, 1 Al at 1.72 Å
O ×1; neighbours 1 Si at 1.59 Å, 1 Al at 1.72 Å
O ×1; neighbours 2 Si at 1.62 Å
O ×1; neighbours 2 Si at 1.62 Å
O ×1; neighbours 2 Si at 1.62 Å
O ×1; neighbours 2 Si at 1.62 Å
O ×1; neighbours 1 Si at 1.58 Å, 1 Al at 1.71 Å
O ×1; neighbours 1 Si at 1.58 Å, 1 Al at 1.71 Å
O ×1; neighbours 1 Si at 1.58 Å, 1 Al at 1.71 Å
O ×1; neighbours 1 Si at 1.58 Å, 1 Al at 1.71 Å
O ×1; neighbours 1 Si at 1.64 Å, 1 Al at 1.78 Å, 1 Ca at 2.29 Å
O ×1; neighbours 1 Si at 1.63 Å, 1 Al at 1.78 Å, 1 Ca at 2.29 Å
O ×1; neighbours 1 Si at 1.64 Å, 1 Al at 1.78 Å, 1 Ca at 2.26 Å
O ×1; neighbours 1 Si at 1.64 Å, 1 Al at 1.78 Å, 1 Ca at 2.27 Å
O ×1; neighbours 2 Si at 1.62 Å
O ×1; neighbours 2 Si at 1.62 Å
O ×1; neighbours 1 O at 1.27 Å, 1 Ca at 2.63 Å
O ×1; neighbours 1 O at 1.20 Å
O ×1; neighbours 1 O at 1.21 Å
O ×1; neighbours 1 O at 1.27 Å, 1 Ca at 3.01 Å
O ×1; neighbours 2 O at 1.27 Å
O ×1; neighbours 1 O at 1.21 Å, 1 Ca at 2.68 Å
O ×1; neighbours 1 O at 1.20 Å, 1 Ca at 2.57 Å
Volume 672.7 Å³ per formula unit, formation energy -11890 kJ/mol